## Crystal structures (calculated, machine-learned potential, ±0.07 eV per atom)

ReC5ClO5
Space group Pnma (No. 62), 48 atoms in the conventional cell
Cell: a = 11.376 Å, b = 11.369 Å, c = 5.903 Å
Re ×4 at 0.6239 0.7500 0.0534; neighbours 5 C at 1.92–2.02 Å, 1 Cl at 2.48 Å
C ×4 at 0.4743 0.2500 0.2115; neighbours 1 O at 1.15 Å, 1 Re at 1.92 Å
C ×8 at 0.0238 0.8766 0.3067; neighbours 1 O at 1.14 Å, 1 Re at 2.01 Å
C ×8 at 0.2277 0.6245 0.5834; neighbours 1 O at 1.13 Å, 1 Re at 2.02 Å
Cl ×4 at 0.7515 0.7500 0.3938; neighbours 1 Re at 2.48 Å
O ×8 at 0.0316 0.0491 0.7648; neighbours 1 C at 1.14 Å
O ×8 at 0.2154 0.0533 0.1608; neighbours 1 C at 1.13 Å
O ×4 at 0.0338 0.2500 0.1310; neighbours 1 C at 1.15 Å
Volume 190.8 Å³ per formula unit, formation energy -10.36 eV per formula unit

Cs3FeF6
Space group Fm-3m (No. 225), 40 atoms in the conventional cell
Cell: a = 9.391 Å
Cs ×8 at 0.2500 0.7500 0.7500; neighbours 12 F at 3.35 Å
Cs ×4 at 0.0000 0.0000 0.5000; neighbours 6 F at 2.76 Å
Fe ×4 at 0.0000 0.5000 0.5000; neighbours 6 F at 1.93 Å
F ×24 at 0.7056 0.0000 0.5000; neighbours 1 Fe at 1.93 Å, 5 Cs at 2.76–3.35 Å
Volume 207.0 Å³ per formula unit, formation energy -29.04 eV per formula unit

PrCrSe3
Space group Pnma (No. 62), 20 atoms in the conventional cell
Cell: a = 8.026 Å, b = 3.928 Å, c = 13.582 Å
Pr ×4 at 0.4049 0.7500 0.3285; neighbours 9 Se at 3.05–3.23 Å
Cr ×4 at 0.1594 0.7500 0.5522; neighbours 6 Se at 2.49–2.57 Å
Se ×4 at 0.4836 0.2500 0.8895; neighbours 3 Cr at 2.49–2.55 Å, 2 Pr at 3.09–3.23 Å
Se ×4 at 0.3101 0.7500 0.7127; neighbours 1 Cr at 2.49 Å, 4 Pr at 3.05–3.07 Å
Se ×4 at 0.1572 0.7500 0.9960; neighbours 2 Cr at 2.57 Å, 3 Pr at 3.05–3.13 Å
Volume 107.1 Å³ per formula unit, formation energy -7.49 eV per formula unit

Mg3H2O4
Space group P-3m1 (No. 164), 18 atoms in the conventional cell
Cell: a = 3.021 Å, c = 19.290 Å
Mg ×2 at 0.6667 0.3333 0.2474; neighbours 6 O at 2.12 Å
Mg ×2 at 0.3333 0.6667 0.3723; neighbours 6 O at 2.04–2.12 Å
Mg ×2 at 0.0000 0.0000 0.8776; neighbours 6 O at 2.04–2.12 Å
H ×2 at 0.3333 0.6667 0.9816; neighbours 1 O at 0.96 Å
H ×2 at 0.6667 0.3333 0.4762; neighbours 1 O at 0.95 Å
O ×2 at 0.3333 0.6667 0.9321; neighbours 1 H at 0.96 Å, 3 Mg at 2.04 Å
O ×2 at 0.0000 0.0000 0.6903; neighbours 6 Mg at 2.12 Å
O ×2 at 0.6667 0.3333 0.4267; neighbours 1 H at 0.95 Å, 3 Mg at 2.04 Å
O ×2 at 0.3333 0.6667 0.1850; neighbours 6 Mg at 2.12 Å
Volume 76.2 Å³ per formula unit, formation energy -22.22 eV per formula unit

U2Ti
Space group P6/mmm (No. 191), 3 atoms in the conventional cell
Cell: a = 4.809 Å, c = 2.832 Å
U ×2 at 0.3333 0.6667 0.5000; neighbours 17 U at 2.78–4.81 Å, 6 Ti at 3.12 Å
Ti ×1 at 0.0000 0.0000 0.0000; neighbours 2 Ti at 2.83 Å, 12 U at 3.12 Å
Volume 56.7 Å³ per formula unit, formation energy -0.16 eV per formula unit

CaTi2S4
Space group Fd-3m (No. 227), 56 atoms in the conventional cell, origin choice 2
Cell: a = 10.725 Å
Ca ×8 at 0.8750 0.8750 0.8750; neighbours 4 S at 2.62 Å
Ti ×16 at 0.0000 0.0000 0.5000; neighbours 6 S at 2.52 Å
S ×32 at 0.2340 0.2340 0.7340; neighbours 3 Ti at 2.52 Å, 1 Ca at 2.62 Å
Volume 154.2 Å³ per formula unit, formation energy -11.21 eV per formula unit